Relaxed crystal structure (computed, ±0.03 eV per atom)

### AsTeCl3F6
Space group P2_1/c (No. 14), 44 atoms in the conventional cell
Cell: a = 8.553 Å, b = 9.843 Å, c = 11.463 Å, β = 119.51 °
Te ×4; neighbours 3 Cl at 2.26–2.28 Å
As ×4; neighbours 6 F at 1.70–1.76 Å
Cl ×4; neighbours 1 Te at 2.27 Å
Cl ×4; neighbours 1 Te at 2.26 Å
Cl ×4; neighbours 1 Te at 2.28 Å
F ×4; neighbours 1 As at 1.74 Å
F ×4; neighbours 1 As at 1.72 Å
F ×4; neighbours 1 As at 1.70 Å
F ×4; neighbours 1 As at 1.71 Å
F ×4; neighbours 1 As at 1.73 Å
F ×4; neighbours 1 As at 1.76 Å
Volume 210.0 Å³ per formula unit, formation energy -19.18 eV per formula unit

* * *

Relaxed crystal structures (±1.2 kcal/mol per atom)

### LaN3O13
Space group P-1 (No. 2), 34 atoms in the conventional cell
Cell: a = 6.371 Å, b = 8.535 Å, c = 10.512 Å, α = 73.89 °, β = 84.88 °, γ = 74.92 °
La ×2 at 0.0935 0.7520 0.4627; neighbours 10 O at 2.46–2.93 Å
N ×2 at 0.6430 0.6786 0.5387; neighbours 3 O at 1.23–1.28 Å
N ×2 at 0.8039 0.0584 0.2862; neighbours 3 O at 1.19–1.32 Å
N ×2 at 0.6165 0.2447 0.7679; neighbours 3 O at 1.20–1.29 Å
O ×2 at 0.6800 0.8050 0.5582; neighbours 1 N at 1.24 Å, 1 La at 2.70 Å
O ×2 at 0.2008 0.4181 0.5097; neighbours 1 N at 1.28 Å, 2 La at 2.61–2.66 Å
O ×2 at 0.4672 0.6422 0.5641; neighbours 1 N at 1.23 Å, 1 La at 2.53 Å
O ×2 at 0.8364 0.9130 0.2719; neighbours 1 N at 1.25 Å, 1 La at 2.55 Å
O ×2 at 0.7411 0.3463 0.7323; neighbours 1 N at 1.28 Å, 1 La at 2.48 Å
O ×2 at 0.6938 0.1826 0.2168; neighbours 1 N at 1.19 Å
O ×2 at 0.4904 0.2475 0.8591; neighbours 1 N at 1.20 Å
O ×2 at 0.9071 0.0650 0.3873; neighbours 1 N at 1.32 Å, 2 La at 2.51–2.55 Å
O ×2 at 0.6369 0.1400 0.6971; neighbours 1 N at 1.29 Å, 1 La at 2.46 Å
O ×2 at 0.0279 0.2006 0.9753; neighbours 1 O at 1.21 Å
O ×2 at 0.1454 0.1026 0.0615; neighbours 1 O at 1.21 Å
O ×2 at 0.9998 0.5729 0.8397; neighbours 1 O at 1.21 Å
O ×2 at 0.9300 0.4539 0.2646; neighbours 1 O at 1.21 Å, 1 La at 2.93 Å
Volume 265.1 Å³ per formula unit, formation energy -294 kcal/mol

---

### LaPrC4
Space group P4/mmm (No. 123), 6 atoms in the conventional cell
Cell: a = 3.870 Å, c = 6.494 Å
La ×1 at 0.5000 0.5000 0.5000; neighbours 10 C at 2.60–2.81 Å, 4 La at 3.87 Å, 8 Pr at 4.25 Å
Pr ×1 at 0.0000 0.0000 0.0000; neighbours 10 C at 2.60–2.81 Å, 4 Pr at 3.87 Å, 8 La at 4.25 Å
C ×2 at 0.0000 0.0000 0.5996; neighbours 1 C at 1.29 Å, 1 Pr at 2.60 Å, 4 La at 2.81 Å
C ×2 at 0.5000 0.5000 0.0992; neighbours 1 C at 1.29 Å, 1 La at 2.60 Å, 4 Pr at 2.81 Å
Volume 97.2 Å³ per formula unit, formation energy -41 kcal/mol

---

### BaSrTbBiO6
Space group F-43m (No. 216), 40 atoms in the conventional cell
Cell: a = 8.536 Å
Ba ×4 at 0.7500 0.7500 0.7500; neighbours 12 O at 3.02 Å
Sr ×4 at 0.2500 0.2500 0.2500; neighbours 12 O at 3.02 Å
Tb ×4 at 0.5000 0.0000 0.0000; neighbours 6 O at 2.21 Å
Bi ×4 at 0.0000 0.0000 0.0000; neighbours 6 O at 2.06 Å
O ×24 at 0.5000 0.0000 0.7415; neighbours 1 Bi at 2.06 Å, 1 Tb at 2.21 Å, 2 Sr at 3.02 Å, 2 Ba at 3.02 Å
Volume 155.5 Å³ per formula unit, formation energy -611 kcal/mol